## Relaxed crystal structures (computed, machine-learned potential, ±1.2 kcal/mol per atom)

### BaMgFe2S4
Space group I4/m (No. 87), 16 atoms in the conventional cell
Cell: a = 7.387 Å, c = 6.578 Å
Ba ×2 at 0.0000 0.0000 0.0000; neighbours 12 S at 3.07–4.11 Å
Mg ×2 at 0.5000 0.5000 0.0000; neighbours 4 S at 2.46 Å
Fe ×4 at 0.5000 0.0000 0.7500; neighbours 4 S at 2.40 Å
S ×8 at 0.1952 0.3662 0.0000; neighbours 2 Fe at 2.40 Å, 1 Mg at 2.46 Å, 3 Ba at 3.07–4.11 Å
Volume 179.5 Å³ per formula unit, formation energy -179 kcal/mol

### ZnO2F2
Space group P1 (No. 1), 10 atoms in the conventional cell
Cell: a = 3.030 Å, b = 7.079 Å, c = 7.378 Å, α = 102.15 °, β = 100.80 °, γ = 100.78 °
Zn ×1 at 0.6000 0.0140 0.4228; neighbours 5 F at 1.91–2.07 Å
Zn ×1 at 0.9204 0.9926 0.0412; neighbours 5 F at 1.91–2.09 Å
O ×1 at 0.5344 0.5442 0.6258; neighbours 1 O at 1.21 Å
O ×1 at 0.4952 0.6326 0.5031; neighbours 1 O at 1.21 Å
O ×1 at 0.0061 0.3259 0.9289; neighbours 1 O at 1.21 Å
O ×1 at 0.1548 0.4882 0.0383; neighbours 1 O at 1.21 Å
F ×1 at 0.2126 0.1072 0.5808; neighbours 2 Zn at 1.91 Å
F ×1 at 0.9558 0.8560 0.2559; neighbours 3 Zn at 2.02–2.07 Å
F ×1 at 0.3062 0.8925 0.8853; neighbours 2 Zn at 1.91 Å
F ×1 at 0.5646 0.1527 0.2091; neighbours 3 Zn at 2.02–2.09 Å
Volume 73.8 Å³ per formula unit, formation energy -171 kcal/mol

### BaMg14Fe
Space group Amm2 (No. 38), 32 atoms in the conventional cell
Cell: a = 10.473 Å, b = 6.269 Å, c = 11.685 Å
Ba ×2 at 0.0000 0.5000 0.1949; neighbours 2 Fe at 3.19 Å, 14 Mg at 3.28–4.14 Å
Mg ×2 at 0.5000 0.0000 0.1688; neighbours 12 Mg at 3.13–3.39 Å
Mg ×2 at 0.5000 0.5000 0.1643; neighbours 12 Mg at 3.11–3.37 Å
Mg ×4 at 0.0000 0.2527 0.4423; neighbours 1 Fe at 2.83 Å, 8 Mg at 3.10–3.48 Å, 2 Ba at 3.28–3.35 Å
Mg ×4 at 0.5000 0.2425 0.4178; neighbours 12 Mg at 3.02–3.51 Å
Mg ×8 at 0.2558 0.7549 0.0759; neighbours 10 Mg at 3.07–3.46 Å, 1 Fe at 3.19 Å, 1 Ba at 3.42 Å
Mg ×4 at 0.2209 0.0000 0.3152; neighbours 1 Fe at 3.05 Å, 11 Mg at 3.17–3.51 Å, 2 Ba at 4.14 Å
Mg ×4 at 0.2734 0.5000 0.3365; neighbours 11 Mg at 3.02–3.48 Å, 1 Ba at 3.31 Å
Fe ×2 at 0.0000 0.0000 0.1451; neighbours 8 Mg at 2.83–3.19 Å, 2 Ba at 3.19 Å
Volume 383.6 Å³ per formula unit, formation energy 52 kcal/mol